Relaxed crystal structures (computed, ±0.03 eV per atom)

### Rb2SeO4
Space group Cc (No. 9), 28 atoms in the conventional cell
Cell: a = 4.089 Å, b = 9.480 Å, c = 16.300 Å, β = 97.09 °
Rb ×4 at 0.8066 0.8604 0.5352; neighbours 7 O at 2.81–2.95 Å
Rb ×4 at 0.4569 0.0841 0.3326; neighbours 7 O at 2.83–2.99 Å
Se ×4 at 0.8830 0.1365 0.6839; neighbours 2 O at 1.68 Å
O ×4 at 0.9293 0.1180 0.7873; neighbours 1 Se at 1.68 Å, 3 Rb at 2.88–2.92 Å
O ×4 at 0.3691 0.8097 0.6629; neighbours 1 Se at 1.68 Å, 3 Rb at 2.92–2.95 Å
O ×4 at 0.2672 0.9333 0.0020; neighbours 1 O at 1.34 Å, 4 Rb at 2.81–2.96 Å
O ×4 at 0.9929 0.1176 0.4590; neighbours 1 O at 1.34 Å, 4 Rb at 2.83–2.99 Å
Volume 156.8 Å³ per formula unit, formation energy -7.59 eV per formula unit

---

### RbSeO4
Space group P-1 (No. 2), 36 atoms in the conventional cell
Cell: a = 4.152 Å, b = 7.447 Å, c = 19.908 Å, α = 94.58 °, β = 93.17 °, γ = 92.88 °
Rb ×2 at 0.6640 0.8062 0.0799; neighbours 11 O at 2.81–3.69 Å
Rb ×2 at 0.2387 0.2559 0.2551; neighbours 9 O at 2.80–3.23 Å
Rb ×2 at 0.8806 0.8112 0.4125; neighbours 10 O at 2.80–3.37 Å
Se ×2 at 0.7667 0.3001 0.0901; neighbours 4 O at 1.61–1.70 Å
Se ×2 at 0.2876 0.7595 0.2456; neighbours 4 O at 1.61–1.71 Å
Se ×2 at 0.7748 0.3063 0.4251; neighbours 4 O at 1.61–1.83 Å
O ×2 at 0.6610 0.1867 0.1519; neighbours 1 Se at 1.61 Å, 3 Rb at 2.81–3.07 Å
O ×2 at 0.8698 0.1737 0.0258; neighbours 1 Se at 1.62 Å, 3 Rb at 2.94–3.12 Å
O ×2 at 0.0659 0.4536 0.1200; neighbours 1 Se at 1.69 Å, 3 Rb at 3.23–3.69 Å
O ×2 at 0.4632 0.4215 0.0601; neighbours 1 Se at 1.70 Å, 2 Rb at 2.93–3.15 Å
O ×2 at 0.4427 0.8922 0.3085; neighbours 1 Se at 1.62 Å, 3 Rb at 2.80–3.27 Å
O ×2 at 0.1564 0.8666 0.1831; neighbours 1 Se at 1.61 Å, 3 Rb at 2.81–3.12 Å
O ×2 at 0.9967 0.6266 0.2758; neighbours 1 Se at 1.69 Å, 2 Rb at 2.99–3.02 Å
O ×2 at 0.5623 0.6154 0.2149; neighbours 1 Se at 1.71 Å, 2 Rb at 3.12–3.18 Å
O ×2 at 0.5714 0.4450 0.3843; neighbours 1 Se at 1.61 Å, 2 Rb at 2.95–3.06 Å
O ×2 at 0.9909 0.1803 0.3784; neighbours 1 Se at 1.61 Å, 2 Rb at 2.80–2.90 Å
O ×2 at 0.0879 0.4502 0.4739; neighbours 1 O at 1.48 Å, 1 Se at 1.83 Å, 2 Rb at 3.10–3.18 Å
O ×2 at 0.6043 0.1969 0.4816; neighbours 1 Se at 1.61 Å, 3 Rb at 2.93–3.37 Å
Volume 101.9 Å³ per formula unit, formation energy -5.94 eV per formula unit